Relaxed crystal structures (computed, from a machine-learned potential, ±0.05 eV/atom)

Sr3TeO6
Space group Ia-3 (No. 206), 160 atoms in the conventional cell
Cell: a = 13.505 Å
Sr ×48; neighbours 7 O at 2.45–3.16 Å
Te ×8; neighbours 6 O at 1.93 Å
Te ×8; neighbours 6 O at 1.93 Å
O ×48; neighbours 1 Te at 1.93 Å, 3 Sr at 2.45–2.57 Å
O ×48; neighbours 1 Te at 1.93 Å, 4 Sr at 2.47–3.16 Å
Volume 153.9 Å³ per formula unit, formation energy -2.578 eV/atom

---

KCaCeBiO6
Space group P4_2nm (No. 102), 40 atoms in the conventional cell
Cell: a = 8.397 Å, c = 8.230 Å
K ×4; neighbours 12 O at 2.67–3.32 Å
Ca ×2; neighbours 8 O at 2.58–2.61 Å
Ca ×2; neighbours 8 O at 2.37–2.76 Å
Ce ×4; neighbours 6 O at 2.19–2.26 Å
Bi ×4; neighbours 6 O at 2.07–2.10 Å
O ×8; neighbours 1 Bi at 2.10 Å, 1 Ce at 2.23 Å, 2 Ca at 2.61–2.76 Å, 2 K at 2.75–3.32 Å
O ×8; neighbours 1 Bi at 2.08 Å, 1 Ce at 2.19 Å, 1 Ca at 2.58 Å, 2 K at 2.67–3.30 Å
O ×4; neighbours 1 Bi at 2.07 Å, 1 Ce at 2.26 Å, 1 Ca at 2.40 Å, 2 K at 3.04 Å
O ×4; neighbours 1 Bi at 2.10 Å, 1 Ce at 2.19 Å, 1 Ca at 2.37 Å, 2 K at 3.04 Å
Volume 145.1 Å³ per formula unit, formation energy -2.418 eV/atom

---

Tb8O13
Space group P1 (No. 1), 42 atoms in the conventional cell
Cell: a = 9.198 Å, b = 9.202 Å, c = 9.240 Å, α = 109.68 °, β = 109.08 °, γ = 109.48 °
Tb ×1; neighbours 6 O at 2.19–2.34 Å
Tb ×1; neighbours 7 O at 2.23–2.43 Å
Tb ×1; neighbours 7 O at 2.25–2.46 Å
Tb ×1; neighbours 7 O at 2.22–2.47 Å
Tb ×1; neighbours 6 O at 2.18–2.39 Å
Tb ×1; neighbours 7 O at 2.22–2.41 Å
Tb ×1; neighbours 6 O at 2.18–2.32 Å
Tb ×1; neighbours 7 O at 2.22–2.45 Å
Tb ×1; neighbours 6 O at 2.17–2.31 Å
Tb ×1; neighbours 6 O at 2.11–2.26 Å
Tb ×1; neighbours 6 O at 2.24–2.34 Å
Tb ×1; neighbours 7 O at 2.23–2.46 Å
Tb ×1; neighbours 6 O at 2.18–2.35 Å
Tb ×1; neighbours 6 O at 2.19–2.32 Å
Tb ×1; neighbours 7 O at 2.26–2.45 Å
Tb ×1; neighbours 7 O at 2.22–2.49 Å
O ×1; neighbours 4 Tb at 2.26–2.41 Å
O ×1; neighbours 4 Tb at 2.25–2.42 Å
O ×1; neighbours 4 Tb at 2.28–2.41 Å
O ×1; neighbours 4 Tb at 2.24–2.45 Å
O ×1; neighbours 4 Tb at 2.24–2.46 Å
O ×1; neighbours 4 Tb at 2.19–2.29 Å
O ×1; neighbours 4 Tb at 2.22–2.30 Å
O ×1; neighbours 4 Tb at 2.21–2.41 Å
O ×1; neighbours 4 Tb at 2.25–2.43 Å
O ×1; neighbours 4 Tb at 2.21–2.31 Å
O ×1; neighbours 4 Tb at 2.11–2.47 Å
O ×1; neighbours 4 Tb at 2.24–2.43 Å
O ×1; neighbours 4 Tb at 2.15–2.49 Å
O ×1; neighbours 4 Tb at 2.18–2.26 Å
O ×1; neighbours 4 Tb at 2.22–2.45 Å
O ×1; neighbours 4 Tb at 2.17–2.43 Å
O ×1; neighbours 4 Tb at 2.22–2.33 Å
O ×1; neighbours 4 Tb at 2.26–2.44 Å
O ×1; neighbours 4 Tb at 2.18–2.46 Å
O ×1; neighbours 4 Tb at 2.18–2.25 Å
O ×1; neighbours 4 Tb at 2.26–2.38 Å
O ×1; neighbours 4 Tb at 2.25–2.30 Å
O ×1; neighbours 4 Tb at 2.12–2.39 Å
O ×1; neighbours 4 Tb at 2.26–2.38 Å
O ×1; neighbours 4 Tb at 2.26–2.30 Å
O ×1; neighbours 4 Tb at 2.19–2.40 Å
Volume 301.7 Å³ per formula unit, formation energy -3.729 eV/atom

---

Co2Ni2Te5
Space group P-1 (No. 2), 18 atoms in the conventional cell
Cell: a = 6.594 Å, b = 6.616 Å, c = 9.464 Å, α = 77.25 °, β = 77.48 °, γ = 61.27 °
Co ×2; neighbours 6 Te at 2.55–2.65 Å, 2 Ni at 2.75 Å
Co ×2; neighbours 6 Te at 2.53–2.63 Å, 1 Ni at 2.70 Å
Ni ×2; neighbours 6 Te at 2.55–2.71 Å, 1 Co at 2.75 Å
Ni ×2; neighbours 6 Te at 2.57–2.67 Å, 2 Co at 2.70–2.75 Å
Te ×2; neighbours 3 Co at 2.58–2.65 Å, 2 Ni at 2.59–2.63 Å
Te ×2; neighbours 3 Co at 2.56–2.61 Å, 2 Ni at 2.66–2.71 Å
Te ×2; neighbours 3 Ni at 2.59–2.66 Å, 2 Co at 2.61–2.63 Å
Te ×2; neighbours 2 Co at 2.55–2.60 Å, 3 Ni at 2.60–2.69 Å
Te ×2; neighbours 2 Co at 2.53–2.56 Å, 2 Ni at 2.55 Å
Volume 175.1 Å³ per formula unit, formation energy -0.249 eV/atom

---

NaCaPb2
Space group Fm-3m (No. 225), 16 atoms in the conventional cell
Cell: a = 7.685 Å
Na ×4; neighbours 8 Pb at 3.33 Å, 6 Ca at 3.84 Å
Ca ×4; neighbours 8 Pb at 3.33 Å, 6 Na at 3.84 Å
Pb ×8; neighbours 4 Ca at 3.33 Å, 4 Na at 3.33 Å
Volume 113.5 Å³ per formula unit, formation energy -0.385 eV/atom

---

ZnNb6S8
Space group P-3 (No. 147), 15 atoms in the conventional cell
Cell: a = 9.556 Å, c = 3.343 Å
Nb ×6; neighbours 6 S at 2.45–2.60 Å, 2 Nb at 2.86 Å
Zn ×1
S ×2; neighbours 6 Nb at 2.56 Å
S ×6; neighbours 4 Nb at 2.45–2.60 Å
Volume 264.4 Å³ per formula unit, formation energy -1.158 eV/atom

Relaxed crystal structures (±1.2 kcal/mol per atom)

### LiH2N
Space group P2_1/c (No. 14), 16 atoms in the conventional cell
Cell: a = 3.768 Å, b = 3.342 Å, c = 9.784 Å, β = 90.15 °
Li ×4 at 0.7499 0.2502 0.9769; neighbours 4 N at 2.06–2.11 Å
H ×4 at 0.6683 0.5367 0.6765; neighbours 1 N at 1.02 Å
H ×4 at 0.1662 0.4639 0.8236; neighbours 1 N at 1.02 Å
N ×4 at 0.2494 0.2499 0.3910; neighbours 2 H at 1.02 Å, 4 Li at 2.06–2.11 Å
Volume 30.8 Å³ per formula unit, formation energy -47 kcal/mol

### ErUTe6
Space group Amm2 (No. 38), 16 atoms in the conventional cell
Cell: a = 4.321 Å, b = 4.319 Å, c = 24.975 Å
Er ×2 at 0.5000 0.0000 0.1674; neighbours 9 Te at 3.16–3.23 Å, 4 Er at 4.32 Å
U ×2 at 0.0000 0.5000 0.3330; neighbours 9 Te at 3.21–3.22 Å, 4 U at 4.32 Å
Te ×2 at 0.0000 0.0000 0.4287; neighbours 4 Te at 3.05 Å, 2 U at 3.22 Å
Te ×2 at 0.5000 0.5000 0.0717; neighbours 4 Te at 3.05 Å, 2 Er at 3.22 Å
Te ×2 at 0.0000 0.5000 0.2046; neighbours 4 Er at 3.19 Å, 1 U at 3.21 Å
Te ×2 at 0.5000 0.0000 0.2942; neighbours 1 Er at 3.16 Å, 4 U at 3.21 Å
Te ×2 at 0.0000 0.0000 0.0714; neighbours 4 Te at 3.05 Å, 2 Er at 3.23 Å
Te ×2 at 0.5000 0.5000 0.4288; neighbours 4 Te at 3.05 Å, 2 U at 3.22 Å
Volume 233.1 Å³ per formula unit, formation energy -177 kcal/mol

### Hg3Te2Br2
Space group I2_13 (No. 199), 28 atoms in the conventional cell
Cell: a = 9.484 Å
Hg ×12 at 0.0000 0.7500 0.1896; neighbours 2 Te at 2.68 Å, 2 Br at 3.02 Å
Te ×8 at 0.7204 0.2204 0.2796; neighbours 3 Hg at 2.68 Å
Br ×8 at 0.9819 0.4819 0.0181; neighbours 3 Hg at 3.02 Å
Volume 213.3 Å³ per formula unit, formation energy -67 kcal/mol